Crystal structures (computed, from a machine-learned potential, ±0.03 eV/atom)

### Li2V4P4O15
Space group C2/c (No. 15), 200 atoms in the conventional cell
Cell: a = 10.315 Å, b = 13.901 Å, c = 18.054 Å, β = 100.49 °
Li ×8 at 0.2388 0.7790 0.2593; neighbours 3 O at 1.96–2.03 Å
Li ×8 at 0.4244 0.0565 0.0891; neighbours 2 O at 1.85–1.90 Å
V ×8 at 0.9053 0.9549 0.4322; neighbours 6 O at 2.02–2.20 Å
V ×8 at 0.5921 0.6787 0.0642; neighbours 6 O at 2.02–2.24 Å
V ×4 at 0.7500 0.7500 0.5000; neighbours 6 O at 2.10–2.14 Å
V ×4 at 0.5000 0.6839 0.2500; neighbours 6 O at 2.14–2.18 Å
V ×4 at 0.5000 0.9480 0.2500; neighbours 6 O at 2.12–2.34 Å
V ×4 at 0.5000 0.4582 0.2500; neighbours 6 O at 2.08–2.16 Å
P ×8 at 0.8310 0.0647 0.1009; neighbours 4 O at 1.49–1.58 Å
P ×8 at 0.8300 0.8556 0.1012; neighbours 4 O at 1.48–1.62 Å
P ×8 at 0.7681 0.0694 0.3198; neighbours 4 O at 1.50–1.58 Å
P ×8 at 0.6154 0.8443 0.3785; neighbours 4 O at 1.53–1.55 Å
O ×8 at 0.8954 0.0712 0.1834; neighbours 1 P at 1.52 Å, 2 V at 2.14 Å
O ×8 at 0.8562 0.9806 0.3157; neighbours 1 P at 1.54 Å, 2 V at 2.08–2.10 Å
O ×8 at 0.7651 0.9618 0.0862; neighbours 2 P at 1.58–1.62 Å
O ×8 at 0.7255 0.1364 0.0748; neighbours 1 P at 1.49 Å, 1 V at 2.12 Å
O ×8 at 0.7210 0.7894 0.0712; neighbours 1 P at 1.48 Å, 1 V at 2.02 Å
O ×8 at 0.7575 0.0704 0.4061; neighbours 1 P at 1.58 Å, 1 Li at 1.90 Å, 2 V at 2.16–2.20 Å
O ×8 at 0.7580 0.8570 0.4191; neighbours 1 P at 1.53 Å, 2 V at 2.02–2.10 Å
O ×8 at 0.6585 0.6659 0.1888; neighbours 1 P at 1.56 Å, 1 Li at 2.03 Å, 2 V at 2.15–2.24 Å
O ×8 at 0.6362 0.0636 0.2693; neighbours 1 P at 1.50 Å, 1 V at 2.12 Å
O ×8 at 0.6147 0.8090 0.2967; neighbours 1 P at 1.55 Å, 1 Li at 2.01 Å, 2 V at 2.18–2.34 Å
O ×8 at 0.6207 0.3493 0.3141; neighbours 1 P at 1.52 Å, 1 Li at 1.96 Å, 1 V at 2.16 Å
O ×8 at 0.4434 0.5643 0.0529; neighbours 1 P at 1.57 Å, 3 V at 2.16–2.19 Å
O ×8 at 0.4426 0.3512 0.0563; neighbours 1 P at 1.53 Å, 2 V at 2.11–2.18 Å
O ×8 at 0.4372 0.7696 0.0723; neighbours 1 P at 1.53 Å, 2 V at 2.06–2.14 Å
O ×8 at 0.4667 0.9363 0.1302; neighbours 1 P at 1.53 Å, 1 Li at 1.85 Å, 1 V at 2.13 Å
Volume 318.2 Å³ per formula unit, formation energy -2.456 eV/atom

---

### LiVPO5
Space group P2_1/c (No. 14), 32 atoms in the conventional cell
Cell: a = 4.895 Å, b = 10.183 Å, c = 7.089 Å, β = 109.22 °
Li ×4 at 0.5810 0.8965 0.6971; neighbours 5 O at 1.99–2.32 Å
V ×4 at 0.0968 0.0811 0.6803; neighbours 6 O at 1.67–2.12 Å
P ×4 at 0.2948 0.6479 0.5277; neighbours 4 O at 1.51–1.56 Å
O ×4 at 0.1125 0.7307 0.9587; neighbours 1 P at 1.51 Å, 1 V at 1.92 Å
O ×4 at 0.6937 0.4293 0.6549; neighbours 1 P at 1.53 Å, 1 Li at 1.99 Å, 1 V at 2.00 Å
O ×4 at 0.2363 0.0407 0.5031; neighbours 2 V at 1.67–2.12 Å, 2 Li at 2.01–2.32 Å
O ×4 at 0.1804 0.5637 0.6636; neighbours 1 P at 1.53 Å, 1 V at 2.02 Å, 1 Li at 2.12 Å
O ×4 at 0.6067 0.6957 0.6492; neighbours 1 P at 1.56 Å, 1 V at 1.94 Å, 1 Li at 2.08 Å
Volume 83.4 Å³ per formula unit, formation energy -2.575 eV/atom

---

### Li9V3P8O29
Space group P1 (No. 1), 98 atoms in the conventional cell
Cell: a = 9.677 Å, b = 9.688 Å, c = 13.461 Å, α = 88.36 °, β = 88.42 °, γ = 60.48 °
Li: neighbours 4 to 5 O at 1.79–2.29 Å
V: neighbours 5 to 6 O at 1.91–2.13 Å
P: neighbours 4 O at 1.47–1.62 Å
O: neighbours 1 to 2 P at 1.47–1.62 Å, 0 to 3 Li at 1.79–2.29 Å, 0 to 2 V at 1.91–2.13 Å
Volume 548.8 Å³ per formula unit, formation energy -2.619 eV/atom

---

### Li4V3P8O29
Space group P1 (No. 1), 88 atoms in the conventional cell
Cell: a = 9.534 Å, b = 9.546 Å, c = 14.101 Å, α = 87.80 °, β = 86.61 °, γ = 60.50 °
Li: neighbours 4 to 5 O at 1.80–2.45 Å
V: neighbours 6 O at 1.72–2.07 Å
P: neighbours 4 O at 1.45–1.64 Å
O: neighbours 1 to 2 P at 1.45–1.64 Å, 0 to 2 Li at 1.80–2.45 Å, 0 to 1 V at 1.72–2.07 Å
Volume 557.5 Å³ per formula unit, formation energy -2.413 eV/atom

---

### LiVP3O9
Space group P2_1 (No. 4), 56 atoms in the conventional cell
Cell: a = 5.232 Å, b = 11.796 Å, c = 10.597 Å, β = 92.81 °
Li ×2 at 0.7708 0.9249 0.1683; neighbours 3 O at 1.96–2.07 Å
Li ×2 at 0.4575 0.0753 0.3368; neighbours 4 O at 2.07–2.12 Å
V ×2 at 0.3797 0.1191 0.0373; neighbours 6 O at 2.09–2.22 Å
V ×2 at 0.8123 0.8763 0.4662; neighbours 6 O at 2.12–2.25 Å
P ×2 at 0.6613 0.3638 0.0718; neighbours 4 O at 1.48–1.62 Å
P ×2 at 0.1452 0.6306 0.1570; neighbours 4 O at 1.48–1.62 Å
P ×2 at 0.8978 0.1781 0.2001; neighbours 4 O at 1.48–1.58 Å
P ×2 at 0.2847 0.8277 0.3011; neighbours 4 O at 1.49–1.58 Å
P ×2 at 0.6740 0.3660 0.3428; neighbours 4 O at 1.48–1.62 Å
P ×2 at 0.1256 0.6355 0.4303; neighbours 4 O at 1.48–1.62 Å
O ×2 at 0.2621 0.9470 0.0241; neighbours 1 P at 1.48 Å, 1 V at 2.12 Å
O ×2 at 0.4200 0.2994 0.0492; neighbours 1 P at 1.48 Å, 1 V at 2.14 Å
O ×2 at 0.3156 0.5647 0.0776; neighbours 1 P at 1.48 Å, 1 V at 2.15 Å
O ×2 at 0.8858 0.2706 0.0917; neighbours 2 P at 1.58–1.62 Å
O ×2 at 0.8788 0.6558 0.1136; neighbours 1 P at 1.48 Å, 1 V at 2.09 Å
O ×2 at 0.6903 0.0902 0.1793; neighbours 1 P at 1.51 Å, 2 Li at 2.00–2.12 Å, 1 V at 2.19 Å
O ×2 at 0.1637 0.1341 0.2119; neighbours 1 P at 1.48 Å, 1 Li at 2.10 Å, 1 V at 2.22 Å
O ×2 at 0.2974 0.7485 0.1827; neighbours 2 P at 1.57–1.62 Å
O ×2 at 0.6810 0.4233 0.2073; neighbours 2 P at 1.59 Å
O ×2 at 0.1448 0.5770 0.2953; neighbours 2 P at 1.60 Å
O ×2 at 0.8197 0.2475 0.3193; neighbours 2 P at 1.58–1.62 Å
O ×2 at 0.5158 0.9021 0.3100; neighbours 1 P at 1.49 Å, 2 Li at 2.07 Å, 1 V at 2.23 Å
O ×2 at 0.0303 0.8850 0.2998; neighbours 1 P at 1.49 Å, 1 Li at 1.96 Å, 1 V at 2.15 Å
O ×2 at 0.4066 0.3439 0.3746; neighbours 1 P at 1.48 Å, 1 V at 2.12 Å
O ×2 at 0.3206 0.7401 0.4137; neighbours 2 P at 1.58–1.62 Å
O ×2 at 0.8446 0.4276 0.4348; neighbours 1 P at 1.48 Å, 1 V at 2.12 Å
O ×2 at 0.8739 0.6885 0.4509; neighbours 1 P at 1.48 Å, 1 V at 2.25 Å
O ×2 at 0.7466 0.0575 0.4752; neighbours 1 P at 1.49 Å, 1 Li at 2.07 Å, 1 V at 2.17 Å
Volume 163.3 Å³ per formula unit, formation energy -2.447 eV/atom

---

### Li7V3P8O29
Space group P1 (No. 1), 94 atoms in the conventional cell
Cell: a = 9.654 Å, b = 9.660 Å, c = 13.691 Å, α = 89.91 °, β = 89.63 °, γ = 60.14 °
Li: neighbours 4 O at 1.81–2.37 Å
V: neighbours 6 O at 1.78–2.06 Å
P: neighbours 4 O at 1.46–1.62 Å
O: neighbours 1 to 2 P at 1.46–1.62 Å, 0 to 2 Li at 1.81–2.37 Å, 0 to 1 V at 1.78–2.06 Å
Volume 553.6 Å³ per formula unit, formation energy -2.577 eV/atom

---

### Li2VP4O12
Space group Pnma (No. 62), 76 atoms in the conventional cell
Cell: a = 9.324 Å, b = 9.201 Å, c = 10.000 Å
Li ×8 at 0.4939 0.6013 0.8304; neighbours 4 O at 1.98–2.15 Å
V ×4 at 0.5137 0.2500 0.8045; neighbours 6 O at 2.07–2.18 Å
P ×4 at 0.7726 0.7500 0.0122; neighbours 4 O at 1.47–1.59 Å
P ×8 at 0.7933 0.0393 0.8855; neighbours 4 O at 1.49–1.59 Å
P ×4 at 0.8089 0.2500 0.1060; neighbours 4 O at 1.48–1.60 Å
O ×8 at 0.3647 0.5639 0.1229; neighbours 1 P at 1.49 Å, 1 Li at 2.07 Å, 1 V at 2.18 Å
O ×8 at 0.1440 0.6152 0.9843; neighbours 2 P at 1.59 Å
O ×4 at 0.3870 0.2500 0.9814; neighbours 1 P at 1.49 Å, 1 V at 2.13 Å
O ×8 at 0.3262 0.6239 0.5839; neighbours 2 P at 1.56–1.59 Å
O ×8 at 0.1152 0.9255 0.2320; neighbours 1 P at 1.49 Å, 1 V at 2.14 Å, 1 Li at 2.15 Å
O ×4 at 0.8581 0.7500 0.1352; neighbours 1 P at 1.47 Å, 1 V at 2.07 Å
O ×4 at 0.8485 0.7500 0.6247; neighbours 1 P at 1.48 Å, 2 Li at 1.98 Å
O ×4 at 0.0956 0.7500 0.7761; neighbours 1 P at 1.48 Å, 2 Li at 1.98 Å
Volume 214.5 Å³ per formula unit, formation energy -2.522 eV/atom

---

### Li3V3P8O29
Space group P1 (No. 1), 86 atoms in the conventional cell
Cell: a = 9.482 Å, b = 9.483 Å, c = 14.331 Å, α = 87.76 °, β = 87.82 °, γ = 60.37 °
Li: neighbours 4 to 5 O at 1.84–2.43 Å
V: neighbours 6 O at 1.76–2.07 Å
P: neighbours 4 O at 1.45–1.61 Å
O: neighbours 1 to 2 P at 1.45–1.61 Å, 0 to 2 Li at 1.84–2.43 Å, 0 to 1 V at 1.76–2.07 Å
Volume 559.5 Å³ per formula unit, formation energy -2.355 eV/atom